Relaxed crystal structure (calculated, from a machine-learned potential, ±0.03 eV/atom)

LiMnTe2
Space group P3m1 (No. 156), 4 atoms in the conventional cell
Cell: a = 4.060 Å, c = 7.575 Å
Li ×1; neighbours 6 Te at 2.89–2.99 Å
Mn ×1; neighbours 4 Te at 2.64–2.72 Å
Te ×1; neighbours 1 Mn at 2.64 Å, 3 Li at 2.89 Å
Te ×1; neighbours 3 Mn at 2.72 Å, 3 Li at 2.99 Å
Volume 108.1 Å³ per formula unit, formation energy -0.539 eV/atom
Same arrangement of atoms: NaMnTe2, NaMnSe2